## Crystal structures (calculated, machine-learned potential, ±0.03 eV per atom)

Li9Mn7O16
Space group P-1 (No. 2), 32 atoms in the conventional cell
Cell: a = 5.234 Å, b = 5.899 Å, c = 9.896 Å, α = 86.63 °, β = 77.80 °, γ = 69.14 °
Li ×2 at 0.9851 0.1353 0.8801; neighbours 6 O at 2.03–2.16 Å
Li ×2 at 0.0007 0.3790 0.6269; neighbours 6 O at 2.01–2.17 Å
Li ×1 at 0.5000 0.0000 0.0000; neighbours 6 O at 2.05–2.43 Å
Li ×2 at 0.4823 0.2452 0.7509; neighbours 5 O at 2.05–2.13 Å
Li ×1 at 0.5000 0.5000 0.5000; neighbours 6 O at 2.08–2.17 Å
Li ×1 at 0.5000 0.5000 0.0000; neighbours 6 O at 2.01–2.25 Å
Mn ×2 at 0.9993 0.6258 0.8769; neighbours 6 O at 1.89–1.94 Å, 2 Mn at 2.78–2.81 Å
Mn ×2 at 0.9989 0.8769 0.6262; neighbours 6 O at 1.91–2.22 Å, 2 Mn at 2.81 Å
Mn ×2 at 0.4991 0.7467 0.7534; neighbours 6 O at 1.90–2.24 Å
Mn ×1 at 0.5000 0.0000 0.5000; neighbours 6 O at 1.91–2.23 Å
O ×2 at 0.2198 0.3251 0.9417; neighbours 2 Mn at 1.89 Å, 4 Li at 2.05–2.25 Å
O ×2 at 0.2261 0.5749 0.6937; neighbours 3 Mn at 1.92–2.21 Å, 3 Li at 2.06–2.13 Å
O ×2 at 0.7662 0.2119 0.0776; neighbours 2 Mn at 1.90–1.94 Å, 4 Li at 2.01–2.43 Å
O ×2 at 0.7674 0.4749 0.8182; neighbours 2 Mn at 1.90–1.93 Å, 3 Li at 2.01–2.05 Å
O ×2 at 0.2302 0.0709 0.1881; neighbours 3 Mn at 1.93–2.24 Å, 3 Li at 2.05–2.14 Å
O ×2 at 0.7263 0.9503 0.3174; neighbours 3 Mn at 1.91–2.21 Å, 3 Li at 2.07–2.16 Å
O ×2 at 0.2251 0.8233 0.4411; neighbours 3 Mn at 1.91–2.23 Å, 3 Li at 2.08–2.17 Å
O ×2 at 0.7264 0.7011 0.5676; neighbours 3 Mn at 1.92–2.22 Å, 3 Li at 2.07–2.17 Å
Volume 279.0 Å³ per formula unit, formation energy -69.91 eV per formula unit

---

Li5Mn7O15
Space group P1 (No. 1), 27 atoms in the conventional cell
Cell: a = 5.799 Å, b = 5.837 Å, c = 9.810 Å, α = 89.49 °, β = 73.09 °, γ = 60.85 °
Li ×1 at 0.8937 0.8114 0.9318; neighbours 4 O at 1.96–2.05 Å
Li ×1 at 0.4801 0.2436 0.7625; neighbours 5 O at 1.88–2.11 Å
Li ×1 at 0.8895 0.3129 0.4020; neighbours 3 O at 1.88–1.90 Å
Li ×1 at 0.1089 0.6843 0.5651; neighbours 4 O at 1.94–2.03 Å
Li ×1 at 0.1219 0.1756 0.0691; neighbours 4 O at 1.83–1.96 Å
Mn ×1 at 0.5104 0.4817 0.9918; neighbours 6 O at 1.85–1.98 Å, 1 Mn at 2.81 Å
Mn ×1 at 0.0217 0.2367 0.7643; neighbours 5 O at 1.74–1.93 Å, 2 Mn at 2.77–2.81 Å
Mn ×1 at 0.4952 0.7620 0.7558; neighbours 5 O at 1.87–2.03 Å, 1 Mn at 2.77 Å
Mn ×1 at 0.4853 0.0118 0.5056; neighbours 6 O at 1.85–1.98 Å
Mn ×1 at 0.9981 0.7485 0.2487; neighbours 6 O at 1.92–2.18 Å
Mn ×1 at 0.4983 0.7475 0.2478; neighbours 6 O at 1.90–2.03 Å
Mn ×1 at 0.4977 0.2484 0.2487; neighbours 6 O at 1.89–1.92 Å
O ×1 at 0.7539 0.5895 0.8604; neighbours 3 Mn at 1.90–1.96 Å, 1 Li at 2.05 Å
O ×1 at 0.3064 0.6037 0.8668; neighbours 2 Mn at 1.85–1.87 Å, 2 Li at 1.96 Å
O ×1 at 0.7525 0.1600 0.8658; neighbours 2 Mn at 1.84–1.87 Å, 2 Li at 1.97 Å
O ×1 at 0.2359 0.3366 0.6251; neighbours 2 Mn at 1.86 Å, 2 Li at 1.94–2.11 Å
O ×1 at 0.2360 0.1340 0.8714; neighbours 2 Mn at 1.74–2.03 Å, 2 Li at 1.83–1.88 Å
O ×1 at 0.7027 0.8869 0.6238; neighbours 2 Mn at 1.85–1.89 Å, 2 Li at 1.95–2.06 Å
O ×1 at 0.2503 0.9007 0.6368; neighbours 3 Mn at 1.93–1.97 Å, 1 Li at 2.03 Å
O ×1 at 0.7004 0.1372 0.3815; neighbours 1 Li at 1.88 Å, 3 Mn at 1.89–2.18 Å
O ×1 at 0.2827 0.1058 0.3638; neighbours 1 Li at 1.90 Å, 3 Mn at 1.92–1.98 Å
O ×1 at 0.7416 0.8943 0.1427; neighbours 3 Mn at 1.92–2.03 Å, 1 Li at 1.96 Å
O ×1 at 0.7188 0.6701 0.3721; neighbours 1 Li at 1.89 Å, 3 Mn at 1.91–1.98 Å
O ×1 at 0.2781 0.8234 0.1246; neighbours 3 Mn at 1.90–1.97 Å, 1 Li at 1.95 Å
O ×1 at 0.2550 0.6019 0.3546; neighbours 3 Mn at 1.92–2.03 Å, 1 Li at 1.95 Å
O ×1 at 0.7119 0.3885 0.1339; neighbours 3 Mn at 1.91–1.98 Å, 1 Li at 1.96 Å
O ×1 at 0.2956 0.3596 0.1175; neighbours 3 Mn at 1.88–2.17 Å, 1 Li at 1.93 Å
Volume 274.0 Å³ per formula unit, formation energy -55.20 eV per formula unit

---

Li7Mn5O12
Space group P-1 (No. 2), 24 atoms in the conventional cell
Cell: a = 4.984 Å, b = 5.175 Å, c = 8.422 Å, α = 89.98 °, β = 73.53 °, γ = 83.22 °
Li ×1 at 0.5000 0.5000 0.5000; neighbours 6 O at 2.00–2.20 Å
Li ×2 at 0.9941 0.7619 0.7481; neighbours 6 O at 1.99–2.44 Å
Li ×2 at 0.0223 0.2497 0.5785; neighbours 6 O at 2.01–2.41 Å
Li ×2 at 0.0069 0.2529 0.9156; neighbours 6 O at 2.00–2.13 Å
Mn ×1 at 0.5000 0.0000 0.0000; neighbours 6 O at 1.93–2.19 Å
Mn ×2 at 0.5012 0.0009 0.6648; neighbours 6 O at 1.89–1.95 Å, 1 Mn at 2.78 Å
Mn ×2 at 0.4985 0.5000 0.1705; neighbours 6 O at 1.91–2.19 Å
O ×2 at 0.7338 0.1090 0.7927; neighbours 3 Mn at 1.92–2.18 Å, 3 Li at 2.06–2.15 Å
O ×2 at 0.7174 0.6573 0.6374; neighbours 2 Mn at 1.91–1.95 Å, 4 Li at 1.99–2.41 Å
O ×2 at 0.7328 0.6086 0.9608; neighbours 3 Mn at 1.93–2.19 Å, 3 Li at 2.07–2.12 Å
O ×2 at 0.7331 0.1084 0.1296; neighbours 3 Mn at 1.92–2.19 Å, 3 Li at 2.09–2.12 Å
O ×2 at 0.7119 0.6575 0.2914; neighbours 2 Mn at 1.91–1.93 Å, 4 Li at 2.00–2.44 Å
O ×2 at 0.7297 0.1040 0.4610; neighbours 2 Mn at 1.89 Å, 4 Li at 2.05–2.20 Å
Volume 206.7 Å³ per formula unit, formation energy -52.39 eV per formula unit

---

Li9Mn7O16
Space group P-1 (No. 2), 32 atoms in the conventional cell
Cell: a = 2.938 Å, b = 5.925 Å, c = 16.057 Å, α = 90.36 °, β = 90.88 °, γ = 94.44 °
Li ×2 at 0.0277 0.2321 0.8856; neighbours 5 O at 1.97–2.23 Å
Li ×1 at 0.5000 0.5000 0.0000; neighbours 6 O at 1.99–2.18 Å
Li ×2 at 0.4990 0.9954 0.7526; neighbours 6 O at 2.00–2.19 Å
Li ×2 at 0.9905 0.7500 0.6267; neighbours 6 O at 2.10–2.14 Å
Li ×1 at 0.5000 0.5000 0.5000; neighbours 6 O at 2.10–2.12 Å
Li ×1 at 0.5000 0.0000 0.0000; neighbours 6 O at 1.99–2.16 Å
Mn ×2 at 0.9793 0.7579 0.8820; neighbours 6 O at 1.77–2.01 Å
Mn ×2 at 0.5245 0.4953 0.2479; neighbours 6 O at 1.90–2.24 Å, 1 Mn at 2.81 Å
Mn ×2 at 0.0088 0.7504 0.3731; neighbours 6 O at 1.91–2.22 Å, 1 Mn at 2.81 Å
Mn ×1 at 0.5000 0.0000 0.5000; neighbours 6 O at 1.92–2.22 Å
O ×2 at 0.4516 0.5318 0.8728; neighbours 3 Mn at 1.95–2.01 Å, 2 Li at 2.06–2.10 Å
O ×2 at 0.9919 0.7489 0.9920; neighbours 1 Mn at 1.77 Å, 5 Li at 1.97–2.18 Å
O ×2 at 0.4933 0.0309 0.1235; neighbours 2 Mn at 1.92–1.94 Å, 4 Li at 1.99–2.18 Å
O ×2 at 0.0150 0.2575 0.7474; neighbours 3 Mn at 1.92–2.24 Å, 3 Li at 2.09–2.23 Å
O ×2 at 0.5245 0.0047 0.6202; neighbours 3 Mn at 1.92–2.22 Å, 3 Li at 2.10–2.13 Å
O ×2 at 0.0331 0.7558 0.4936; neighbours 3 Mn at 1.92–2.22 Å, 3 Li at 2.10–2.14 Å
O ×2 at 0.5413 0.5069 0.3684; neighbours 3 Mn at 1.91–2.21 Å, 3 Li at 2.10–2.13 Å
O ×2 at 0.0523 0.2586 0.2427; neighbours 3 Mn at 1.90–2.17 Å, 3 Li at 2.08–2.13 Å
Volume 278.6 Å³ per formula unit, formation energy -69.32 eV per formula unit

---

Li9Mn7O16
Space group C2/m (No. 12), 64 atoms in the conventional cell
Cell: a = 13.346 Å, b = 2.812 Å, c = 15.015 Å, β = 94.98 °
Li ×4 at 0.1890 0.0000 0.5599; neighbours 6 O at 2.07–2.43 Å
Li ×4 at 0.4443 0.0000 0.3161; neighbours 6 O at 1.96–2.44 Å
Li ×4 at 0.4401 0.5000 0.8114; neighbours 6 O at 2.10–2.16 Å
Li ×4 at 0.3132 0.0000 0.9369; neighbours 6 O at 2.11–2.14 Å
Li ×2 at 0.5000 0.0000 0.5000; neighbours 6 O at 2.02–2.16 Å
Mn ×4 at 0.3868 0.5000 0.6196; neighbours 6 O at 1.77–2.17 Å, 2 Mn at 2.81 Å
Mn ×4 at 0.2446 0.5000 0.2541; neighbours 6 O at 1.93–2.26 Å, 2 Mn at 2.81 Å
Mn ×4 at 0.3722 0.0000 0.1265; neighbours 6 O at 1.92–2.25 Å, 2 Mn at 2.81 Å
Mn ×2 at 0.0000 0.0000 0.0000; neighbours 6 O at 1.92–2.24 Å, 2 Mn at 2.81 Å
O ×4 at 0.3475 0.0000 0.5388; neighbours 2 Mn at 1.90 Å, 4 Li at 2.07–2.17 Å
O ×4 at 0.4849 0.5000 0.4028; neighbours 1 Mn at 1.77 Å, 5 Li at 1.96–2.43 Å
O ×4 at 0.0918 0.5000 0.2925; neighbours 3 Mn at 1.93–2.17 Å, 3 Li at 2.03–2.12 Å
O ×4 at 0.2337 0.5000 0.6584; neighbours 3 Mn at 1.93–2.17 Å, 3 Li at 2.09–2.44 Å
O ×4 at 0.0974 0.0000 0.7885; neighbours 3 Mn at 1.92–2.26 Å, 3 Li at 2.14 Å
O ×4 at 0.4693 0.0000 0.9145; neighbours 3 Mn at 1.92–2.25 Å, 3 Li at 2.10–2.14 Å
O ×4 at 0.2163 0.0000 0.1679; neighbours 3 Mn at 1.93–2.22 Å, 3 Li at 2.12–2.14 Å
O ×4 at 0.3425 0.5000 0.0406; neighbours 3 Mn at 1.93–2.24 Å, 3 Li at 2.11–2.13 Å
Volume 280.7 Å³ per formula unit, formation energy -69.50 eV per formula unit

---

Li5Mn3O8
Space group C2/c (No. 15), 64 atoms in the conventional cell
Cell: a = 9.814 Å, b = 5.765 Å, c = 9.920 Å, β = 108.50 °
Li ×4 at 0.0000 0.2464 0.2500; neighbours 6 O at 2.02–2.05 Å
Li ×4 at 0.2500 0.7500 0.5000; neighbours 6 O at 2.00–2.05 Å
Li ×8 at 0.7513 0.4813 0.2570; neighbours 6 O at 1.98–2.30 Å
Li ×4 at 0.0000 0.7418 0.2500; neighbours 6 O at 2.09–2.21 Å
Mn ×4 at 0.7500 0.2500 0.0000; neighbours 6 O at 1.91–1.93 Å
Mn ×4 at 0.0000 0.5000 0.5000; neighbours 6 O at 1.90–1.93 Å
Mn ×4 at 0.0000 0.0000 0.0000; neighbours 6 O at 1.92–2.14 Å
O ×8 at 0.8706 0.7244 0.3809; neighbours 3 Mn at 1.93–2.14 Å, 3 Li at 1.98–2.11 Å
O ×8 at 0.1265 0.4841 0.3884; neighbours 2 Mn at 1.91 Å, 4 Li at 2.05–2.15 Å
O ×8 at 0.6277 0.4844 0.8889; neighbours 2 Mn at 1.91 Å, 4 Li at 2.04–2.21 Å
O ×8 at 0.8906 0.2530 0.3918; neighbours 2 Mn at 1.90–1.92 Å, 4 Li at 2.00–2.30 Å
Volume 133.1 Å³ per formula unit, formation energy -34.73 eV per formula unit

---

LiMnO2
Space group P-1 (No. 2), 24 atoms in the conventional cell
Cell: a = 5.120 Å, b = 5.761 Å, c = 7.180 Å, α = 90.91 °, β = 92.62 °, γ = 90.85 °
Li ×2 at 0.9105 0.1233 0.6722; neighbours 6 O at 2.03–2.39 Å
Li ×2 at 0.4090 0.3741 0.6701; neighbours 6 O at 2.00–2.38 Å
Li ×2 at 0.7393 0.8722 0.0092; neighbours 6 O at 1.90–2.41 Å
Mn ×2 at 0.9140 0.6229 0.6677; neighbours 6 O at 1.93–2.16 Å
Mn ×2 at 0.4198 0.8854 0.6722; neighbours 6 O at 1.93–2.23 Å
Mn ×2 at 0.7466 0.3591 0.9933; neighbours 6 O at 1.91–2.30 Å
O ×2 at 0.7741 0.3504 0.4772; neighbours 3 Mn at 1.95–2.16 Å, 3 Li at 2.04–2.38 Å
O ×2 at 0.7272 0.8548 0.5253; neighbours 3 Mn at 1.93–2.20 Å, 3 Li at 2.00–2.39 Å
O ×2 at 0.8687 0.1238 0.1640; neighbours 3 Li at 1.90–2.41 Å, 3 Mn at 1.93–2.14 Å
O ×2 at 0.9092 0.5926 0.1667; neighbours 3 Mn at 1.94–2.16 Å, 3 Li at 2.06–2.16 Å
O ×2 at 0.3804 0.3928 0.1655; neighbours 4 Mn at 1.94–2.30 Å, 2 Li at 2.03 Å
O ×2 at 0.4095 0.8741 0.1705; neighbours 2 Mn at 1.91–1.95 Å, 4 Li at 2.03–2.09 Å
Volume 35.3 Å³ per formula unit, formation energy -8.67 eV per formula unit

---

Li5Mn4O8
Space group C2/m (No. 12), 34 atoms in the conventional cell
Cell: a = 10.974 Å, b = 5.665 Å, c = 5.806 Å, β = 120.97 °
Li ×2 at 0.5000 0.5000 0.0000; neighbours 6 O at 2.13–2.33 Å
Li ×4 at 0.0812 0.0000 0.6777; neighbours 3 O at 1.81 Å
Li ×4 at 0.2500 0.2500 0.0000; neighbours 6 O at 2.11–2.39 Å
Mn ×2 at 0.5000 0.0000 0.5000; neighbours 6 O at 1.93–2.38 Å
Mn ×2 at 0.0000 0.5000 0.0000; neighbours 6 O at 2.09–2.25 Å
Mn ×4 at 0.2500 0.2500 0.5000; neighbours 6 O at 1.94–2.32 Å
O ×4 at 0.2472 0.0000 0.2693; neighbours 3 Mn at 1.94–2.38 Å, 3 Li at 2.12–2.33 Å
O ×4 at 0.2617 0.0000 0.7432; neighbours 3 Li at 1.81–2.11 Å, 3 Mn at 1.96–2.25 Å
O ×8 at 0.4961 0.2443 0.7265; neighbours 3 Li at 1.82–2.39 Å, 3 Mn at 1.93–2.32 Å
Volume 154.8 Å³ per formula unit, formation energy -35.51 eV per formula unit

---

## Crystal structure

Li9Mn7O16
Space group P1 (No. 1), 32 atoms in the conventional cell
Cell: a = 5.886 Å, b = 5.930 Å, c = 8.013 Å, α = 90.75 °, β = 90.44 °, γ = 94.65 °
Li ×1; neighbours 5 O at 2.02–2.19 Å
Li ×1; neighbours 6 O at 2.04–2.44 Å
Li ×1; neighbours 6 O at 1.97–2.19 Å
Li ×1; neighbours 6 O at 2.03–2.18 Å
Li ×1; neighbours 6 O at 2.04–2.26 Å
Li ×1; neighbours 6 O at 2.08–2.15 Å
Li ×1; neighbours 6 O at 2.00–2.19 Å
Li ×1; neighbours 6 O at 2.06–2.18 Å
Li ×1; neighbours 6 O at 1.97–2.23 Å
Mn ×1; neighbours 6 O at 1.88–2.24 Å
Mn ×1; neighbours 6 O at 1.89–1.95 Å, 2 Mn at 2.79–2.82 Å
Mn ×1; neighbours 6 O at 1.86–2.25 Å
Mn ×1; neighbours 6 O at 1.89–2.23 Å
Mn ×1; neighbours 6 O at 1.87–1.99 Å, 1 Mn at 2.82 Å
Mn ×1; neighbours 6 O at 1.92–2.27 Å, 2 Mn at 2.79–2.81 Å
Mn ×1; neighbours 6 O at 1.90–2.21 Å, 1 Mn at 2.81 Å
O ×1; neighbours 3 Mn at 1.96–1.99 Å, 2 Li at 2.11–2.13 Å
O ×1; neighbours 2 Mn at 1.88–1.95 Å, 4 Li at 2.01–2.39 Å
O ×1; neighbours 3 Mn at 1.90–2.23 Å, 3 Li at 2.08–2.19 Å
O ×1; neighbours 3 Mn at 1.91–2.24 Å, 3 Li at 2.03–2.18 Å
O ×1; neighbours 2 Mn at 1.86–2.13 Å, 4 Li at 1.97–2.06 Å
O ×1; neighbours 3 Mn at 1.90–2.21 Å, 3 Li at 2.09–2.15 Å
O ×1; neighbours 2 Mn at 1.87–1.94 Å, 4 Li at 2.08–2.14 Å
O ×1; neighbours 3 Mn at 1.89–2.22 Å, 3 Li at 2.08–2.13 Å
O ×1; neighbours 2 Mn at 1.90–1.92 Å, 4 Li at 2.04–2.19 Å
O ×1; neighbours 2 Mn at 1.92 Å, 4 Li at 2.00–2.44 Å
O ×1; neighbours 3 Mn at 1.92–2.20 Å, 3 Li at 2.08–2.16 Å
O ×1; neighbours 3 Mn at 1.92–2.22 Å, 3 Li at 2.06–2.17 Å
O ×1; neighbours 3 Mn at 1.89–2.27 Å, 3 Li at 2.06–2.26 Å
O ×1; neighbours 3 Mn at 1.91–2.21 Å, 3 Li at 2.12–2.18 Å
O ×1; neighbours 2 Mn at 1.90–1.93 Å, 4 Li at 2.02–2.23 Å
O ×1; neighbours 3 Mn at 1.92–2.25 Å, 3 Li at 2.04–2.14 Å
Volume 278.7 Å³ per formula unit, formation energy -69.74 eV per formula unit